Crystal structures (calculated, ±0.03 eV per atom)

LiMg3W3O12
Space group P2_12_12_1 (No. 19), 76 atoms in the conventional cell
Cell: a = 5.151 Å, b = 10.337 Å, c = 17.321 Å
Li ×4 at 0.7775 0.2306 0.4427
Mg ×4 at 0.6034 0.2500 0.9977
Mg ×4 at 0.7753 0.0719 0.2719
Mg ×4 at 0.2751 0.9262 0.2131
W ×4 at 0.7954 0.2371 0.8047
W ×4 at 0.7333 0.5186 0.0952
W ×4 at 0.2110 0.4596 0.4214
O ×4 at 0.8476 0.1245 0.0469
O ×4 at 0.1439 0.8857 0.4644
O ×4 at 0.4854 0.5870 0.0328
O ×4 at 0.4433 0.3554 0.4635
O ×4 at 0.5721 0.2445 0.2595
O ×4 at 0.5618 0.1184 0.7775
O ×4 at 0.3822 0.8828 0.7107
O ×4 at 0.8595 0.2380 0.9056
O ×4 at 0.6127 0.0001 0.1671
O ×4 at 0.4648 0.9729 0.3164
O ×4 at 0.5677 0.6191 0.8814
O ×4 at 0.4875 0.3948 0.6321
Volume 230.6 Å³ per formula unit, formation energy -47.28 eV per formula unit

LiMg14WO16
Space group Pmmm (No. 47), 32 atoms in the conventional cell
Cell: a = 4.187 Å, b = 8.412 Å, c = 8.450 Å
Li ×1 at 0.0000 0.5000 0.0000
Mg ×1 at 0.0000 0.0000 0.0000
Mg ×1 at 0.0000 0.0000 0.5000
Mg ×2 at 0.5000 0.5000 0.2344
Mg ×2 at 0.5000 0.0000 0.2470
Mg ×2 at 0.5000 0.7450 0.0000
Mg ×2 at 0.5000 0.7565 0.5000
Mg ×4 at 0.0000 0.7503 0.2407
W ×1 at 0.0000 0.5000 0.5000
O ×2 at 0.0000 0.7581 0.0000
O ×2 at 0.0000 0.7528 0.5000
O ×4 at 0.5000 0.7488 0.2524
O ×1 at 0.5000 0.5000 0.0000
O ×1 at 0.5000 0.5000 0.5000
O ×1 at 0.5000 0.0000 0.0000
O ×1 at 0.5000 0.0000 0.5000
O ×2 at 0.0000 0.5000 0.2517
O ×2 at 0.0000 0.0000 0.2528
Volume 297.6 Å³ per formula unit, formation energy -93.02 eV per formula unit

LiMg14YO16
Space group Pmmm (No. 47), 32 atoms in the conventional cell
Cell: a = 4.246 Å, b = 8.473 Å, c = 8.506 Å
Li ×1 at 0.5000 0.0000 0.0000
Y ×1 at 0.5000 0.0000 0.5000
Mg ×1 at 0.5000 0.5000 0.5000
Mg ×1 at 0.5000 0.5000 0.0000
Mg ×2 at 0.0000 0.0000 0.7701
Mg ×2 at 0.0000 0.5000 0.7541
Mg ×2 at 0.0000 0.2622 0.5000
Mg ×2 at 0.0000 0.2458 0.0000
Mg ×4 at 0.5000 0.2528 0.7623
O ×2 at 0.5000 0.2603 0.5000
O ×2 at 0.5000 0.2604 0.0000
O ×4 at 0.0000 0.2495 0.7483
O ×1 at 0.0000 0.0000 0.5000
O ×1 at 0.0000 0.0000 0.0000
O ×1 at 0.0000 0.5000 0.5000
O ×1 at 0.0000 0.5000 0.0000
O ×2 at 0.5000 0.0000 0.7563
O ×2 at 0.5000 0.5000 0.7491
Volume 306.0 Å³ per formula unit, formation energy -98.99 eV per formula unit

Lowest-energy products of mixtures of solids, 0 K

2 MgO + 3 WO2 → W + 2 MgWO4   -62 ± 20 kJ/mol
CeF4 + TaF5: no products of lower energy found
3 PdI2 + 5 SnI2 → 4 SnI4 + Pd3Sn   -65 ± 17 kJ/mol
PtSe2 + MoSe2: no products of lower energy found
RhF3 + 3 Rb → Rh + 3 RbF   -1039 ± 13 kJ/mol
2 OsO2 + 6 CrO3 → Cr5O12 + CrO2 + 2 OsO4   -273 ± 50 kJ/mol
2 GeO2 + 4 Eu → EuGe2 + Eu2O3 + EuO   -1277 ± 19 kJ/mol
Cs2Se + Al: no products of lower energy found